Relaxed crystal structures (computed, ±0.05 eV per atom)

Dy2Al3Ge4
Space group Cmce (No. 64), 36 atoms in the conventional cell
Cell: a = 5.944 Å, b = 14.715 Å, c = 7.773 Å
Dy ×8 at 0.0000 0.8855 0.4204; neighbours 8 Ge at 3.03–3.16 Å, 7 Al at 3.20–3.68 Å, 3 Dy at 3.59–3.98 Å
Al ×4 at 0.0000 0.0000 0.0000; neighbours 6 Ge at 2.53–2.76 Å, 6 Dy at 3.47–3.68 Å
Al ×8 at 0.7500 0.7154 0.2500; neighbours 5 Ge at 2.51–2.83 Å, 2 Al at 2.97 Å, 4 Dy at 3.20–3.31 Å
Ge ×8 at 0.7500 0.5450 0.2500; neighbours 3 Al at 2.51–2.53 Å, 4 Dy at 3.08–3.13 Å
Ge ×8 at 0.0000 0.8144 0.0542; neighbours 5 Al at 2.58–2.83 Å, 4 Dy at 3.03–3.16 Å
Volume 170.0 Å³ per formula unit, formation energy −4.48 eV per formula unit

MgLuTiS4
Space group Imma (No. 74), 28 atoms in the conventional cell
Cell: a = 7.433 Å, b = 7.611 Å, c = 10.631 Å
Lu ×4 at 0.0000 0.5000 0.5000; neighbours 6 S at 2.64–2.66 Å
Mg ×4 at 0.5000 0.7500 0.3730; neighbours 4 S at 2.42–2.46 Å
Ti ×4 at 0.7500 0.2500 0.2500; neighbours 6 S at 2.50–2.54 Å
S ×8 at 0.5000 0.4771 0.2499; neighbours 1 Mg at 2.46 Å, 2 Ti at 2.54 Å, 1 Lu at 2.66 Å
S ×8 at 0.2453 0.2500 0.4853; neighbours 1 Mg at 2.42 Å, 1 Ti at 2.50 Å, 2 Lu at 2.64 Å
Volume 150.4 Å³ per formula unit, formation energy −12.91 eV per formula unit

* * *

Relaxed crystal structures (±5 kJ/mol per atom)

Na2NbAsO6
Space group C2/c (No. 15), 80 atoms in the conventional cell
Cell: a = 14.482 Å, b = 10.769 Å, c = 7.281 Å, β = 108.68 °
Na ×8 at 0.6412 0.7109 0.0609; neighbours 6 O at 2.29–2.60 Å
Na ×4 at 0.5000 0.5053 0.2500; neighbours 6 O at 2.34–2.51 Å
Na ×4 at 0.5000 0.0466 0.7500; neighbours 6 O at 2.32–2.62 Å
Nb ×8 at 0.7103 0.9977 0.6147; neighbours 6 O at 1.77–2.20 Å
As ×8 at 0.3717 0.6879 0.9538; neighbours 4 O at 1.65–1.70 Å
O ×8 at 0.5989 0.9203 0.0585; neighbours 1 Nb at 1.77 Å, 3 Na at 2.32–2.62 Å
O ×8 at 0.3667 0.1582 0.4992; neighbours 1 As at 1.70 Å, 1 Nb at 2.04 Å, 1 Na at 2.50 Å
O ×8 at 0.4833 0.6432 0.9723; neighbours 1 As at 1.65 Å, 3 Na at 2.29–2.46 Å
O ×8 at 0.2622 0.9477 0.6264; neighbours 2 Nb at 1.88–2.01 Å, 1 Na at 2.38 Å
O ×8 at 0.7959 0.1575 0.7259; neighbours 1 As at 1.70 Å, 1 Nb at 2.12 Å, 2 Na at 2.59 Å
O ×8 at 0.8390 0.1159 0.1293; neighbours 1 As at 1.69 Å, 1 Nb at 2.20 Å, 2 Na at 2.41–2.51 Å
Volume 134.5 Å³ per formula unit, formation energy -2190 kJ/mol

Sm4Er11S22
Space group C2/m (No. 12), 74 atoms in the conventional cell
Cell: a = 38.719 Å, b = 3.908 Å, c = 11.217 Å, β = 91.82 °
Sm ×4 at 0.6050 0.5000 0.0104; neighbours 8 S at 2.85–3.00 Å
Sm ×4 at 0.8677 0.5000 0.3481; neighbours 8 S at 2.85–3.30 Å
Er ×4 at 0.7983 0.0000 0.0571; neighbours 7 S at 2.68–2.85 Å
Er ×4 at 0.9612 0.5000 0.2722; neighbours 6 S at 2.60–2.75 Å
Er ×4 at 0.6583 0.0000 0.3021; neighbours 6 S at 2.62–2.77 Å
Er ×4 at 0.7650 0.5000 0.3519; neighbours 6 S at 2.63–2.74 Å
Er ×4 at 0.5700 0.5000 0.3579; neighbours 6 S at 2.63–2.74 Å
Er ×2 at 0.5000 0.5000 0.0000; neighbours 6 S at 2.71 Å
S ×4 at 0.5884 0.5000 0.7538; neighbours 2 Er at 2.75 Å, 3 Sm at 2.85–2.93 Å
S ×4 at 0.6876 0.5000 0.6917; neighbours 3 Er at 2.74–2.85 Å, 2 Sm at 2.92 Å
S ×4 at 0.7791 0.5000 0.5922; neighbours 4 Er at 2.66–2.73 Å
S ×4 at 0.9432 0.5000 0.4940; neighbours 3 Er at 2.60–2.63 Å, 1 Sm at 3.30 Å
S ×4 at 0.6352 0.5000 0.4549; neighbours 3 Er at 2.72–2.77 Å, 2 Sm at 2.95 Å
S ×4 at 0.5933 0.0000 0.2085; neighbours 3 Er at 2.70–2.74 Å, 2 Sm at 3.00 Å
S ×4 at 0.9528 0.5000 0.0308; neighbours 3 Er at 2.71 Å, 2 Sm at 3.00 Å
S ×4 at 0.8513 0.5000 0.0925; neighbours 2 Er at 2.85 Å, 3 Sm at 2.85–2.92 Å
S ×4 at 0.6684 0.5000 0.1510; neighbours 3 Er at 2.62–2.70 Å, 1 Sm at 2.87 Å
S ×4 at 0.5075 0.5000 0.2413; neighbours 4 Er at 2.68–2.72 Å
S ×4 at 0.7553 0.5000 0.1192; neighbours 4 Er at 2.63–2.82 Å
Volume 848.1 Å³ per formula unit, formation energy -8634 kJ/mol

Tb2Fe17C2
Space group C2/m (No. 12), 42 atoms in the conventional cell
Cell: a = 9.657 Å, b = 8.588 Å, c = 6.490 Å, β = 98.63 °
Tb ×4 at 0.1556 0.5000 0.8378; neighbours 2 C at 2.50 Å, 19 Fe at 3.05–3.34 Å, 1 Tb at 3.92 Å
Fe ×4 at 0.4036 0.5000 0.5958; neighbours 13 Fe at 2.39–2.76 Å, 1 Tb at 3.05 Å
Fe ×4 at 0.8453 0.5000 0.6478; neighbours 9 Fe at 2.47–2.67 Å, 3 Tb at 3.06–3.34 Å
Fe ×8 at 0.0976 0.2464 0.1579; neighbours 1 C at 1.92 Å, 9 Fe at 2.47–2.69 Å, 3 Tb at 3.12–3.28 Å
Fe ×4 at 0.0000 0.2898 0.5000; neighbours 10 Fe at 2.44–2.76 Å, 2 Tb at 3.06 Å
Fe ×8 at 0.8581 0.8577 0.2169; neighbours 1 C at 1.87 Å, 10 Fe at 2.43–2.73 Å, 2 Tb at 3.09–3.15 Å
Fe ×2 at 0.5000 0.5000 0.0000; neighbours 10 Fe at 2.44–2.65 Å, 2 Tb at 3.33 Å
Fe ×4 at 0.2500 0.7500 0.5000; neighbours 10 Fe at 2.43–2.63 Å, 2 Tb at 3.29 Å
C ×4 at 0.7500 0.7500 0.0000; neighbours 4 Fe at 1.87–1.92 Å, 2 Tb at 2.50 Å
Volume 266.1 Å³ per formula unit, formation energy -72 kJ/mol

Ba4CaRh4O12
Space group P1 (No. 1), 21 atoms in the conventional cell
Cell: a = 5.708 Å, b = 5.711 Å, c = 10.786 Å, α = 101.46 °, β = 90.75 °, γ = 119.43 °
Ba ×1 at 0.3068 0.6149 0.2626; neighbours 12 O at 2.62–3.23 Å
Ba ×1 at 0.7772 0.5389 0.6950; neighbours 9 O at 2.54–3.12 Å
Ba ×1 at 0.0380 0.0675 0.4894; neighbours 12 O at 2.67–3.29 Å
Ba ×1 at 0.9256 0.8543 0.0792; neighbours 9 O at 2.57–3.40 Å
Ca ×1 at 0.5144 0.0394 0.8648; neighbours 6 O at 2.25–2.34 Å
Rh ×1 at 0.6044 0.2243 0.1298; neighbours 6 O at 2.00–2.13 Å
Rh ×1 at 0.4093 0.8057 0.5995; neighbours 6 O at 1.94–2.14 Å
Rh ×1 at 0.2194 0.4488 0.9021; neighbours 4 O at 1.95–2.06 Å
Rh ×1 at 0.6750 0.3461 0.3862; neighbours 6 O at 1.99–2.02 Å
O ×1 at 0.8035 0.1488 0.2560; neighbours 2 Rh at 2.00 Å, 4 Ba at 2.62–3.05 Å
O ×1 at 0.2888 0.5806 0.7460; neighbours 2 Rh at 1.95–2.14 Å, 1 Ca at 2.34 Å, 3 Ba at 2.85–3.29 Å
O ×1 at 0.7645 0.0312 0.7014; neighbours 1 Rh at 1.95 Å, 1 Ca at 2.29 Å, 3 Ba at 2.77–2.88 Å
O ×1 at 0.3415 0.1322 0.2591; neighbours 2 Rh at 1.99–2.01 Å, 4 Ba at 2.62–3.03 Å
O ×1 at 0.7822 0.5874 0.2614; neighbours 2 Rh at 2.00 Å, 4 Ba at 2.62–3.00 Å
O ×1 at 0.2928 0.0483 0.6936; neighbours 1 Rh at 1.94 Å, 1 Ca at 2.25 Å, 3 Ba at 2.67–2.95 Å
O ×1 at 0.5160 0.5357 0.5015; neighbours 2 Rh at 2.00–2.04 Å, 4 Ba at 2.54–3.06 Å
O ×1 at 0.4607 0.8104 0.0261; neighbours 2 Rh at 2.00–2.13 Å, 1 Ca at 2.31 Å, 3 Ba at 2.58–3.24 Å
O ×1 at 0.3262 0.2475 0.0058; neighbours 2 Rh at 2.03–2.13 Å, 1 Ca at 2.34 Å, 3 Ba at 2.57–3.40 Å
O ×1 at 0.5365 0.0203 0.4674; neighbours 2 Rh at 1.98–2.02 Å, 4 Ba at 2.62–3.12 Å
O ×1 at 0.0338 0.5594 0.4967; neighbours 2 Rh at 2.00–2.04 Å, 4 Ba at 2.60–2.97 Å
O ×1 at 0.8938 0.3689 0.0015; neighbours 2 Rh at 2.06–2.12 Å, 1 Ca at 2.28 Å, 3 Ba at 2.65–3.30 Å
Volume 297.6 Å³ per formula unit, formation energy -3701 kJ/mol

NaBaBiWO6
Space group P1 (No. 1), 40 atoms in the conventional cell
Cell: a = 8.315 Å, b = 8.354 Å, c = 8.520 Å, α = 89.70 °, β = 89.97 °, γ = 89.63 °
Ba ×1 at 0.9899 0.9914 0.9878; neighbours 12 O at 2.56–3.63 Å
Ba ×1 at 0.4867 0.4884 0.5221; neighbours 10 O at 2.67–3.60 Å
Ba ×1 at 0.5114 0.5027 0.0141; neighbours 11 O at 2.59–3.51 Å
Ba ×1 at 0.0175 0.0143 0.4854; neighbours 10 O at 2.64–3.32 Å
Na ×1 at 0.4983 0.0276 0.4834; neighbours 5 O at 2.38–2.77 Å
Na ×1 at 0.9857 0.4999 0.5652; neighbours 7 O at 2.34–2.84 Å
Na ×1 at 0.9843 0.5248 0.9947; neighbours 5 O at 2.27–2.90 Å
Na ×1 at 0.4847 0.9999 0.0384; neighbours 5 O at 2.39–2.82 Å
Bi ×1 at 0.7270 0.2266 0.7753; neighbours 6 O at 2.11–2.86 Å
Bi ×1 at 0.7682 0.7612 0.2822; neighbours 5 O at 2.08–2.75 Å
Bi ×1 at 0.2297 0.2777 0.2242; neighbours 6 O at 2.09–2.89 Å
Bi ×1 at 0.2370 0.7427 0.7740; neighbours 6 O at 2.11–2.86 Å
W ×1 at 0.2472 0.7334 0.2570; neighbours 6 O at 1.80–2.14 Å
W ×1 at 0.2351 0.2567 0.7655; neighbours 6 O at 1.81–2.09 Å
W ×1 at 0.7382 0.7599 0.7378; neighbours 6 O at 1.80–2.14 Å
W ×1 at 0.7562 0.2568 0.2526; neighbours 6 O at 1.81–2.14 Å
O ×1 at 0.2785 0.7893 0.0133; neighbours 1 Bi at 2.11 Å, 1 W at 2.14 Å, 1 Na at 2.47 Å, 2 Ba at 2.93–3.07 Å
O ×1 at 0.3061 0.2220 0.9949; neighbours 1 W at 2.06 Å, 1 Bi at 2.11 Å, 1 Na at 2.40 Å, 2 Ba at 2.92–3.27 Å
O ×1 at 0.6887 0.7944 0.9424; neighbours 1 W at 1.82 Å, 1 Na at 2.54 Å, 2 Ba at 2.92–3.03 Å
O ×1 at 0.7073 0.1791 0.0186; neighbours 1 Bi at 2.11 Å, 1 W at 2.14 Å, 1 Na at 2.39 Å, 2 Ba at 2.83–3.15 Å
O ×1 at 0.2845 0.9442 0.2996; neighbours 1 W at 1.83 Å, 2 Na at 2.48–2.82 Å, 2 Ba at 2.79–3.63 Å, 1 Bi at 2.89 Å
O ×1 at 0.7357 0.0149 0.3035; neighbours 1 W at 2.07 Å, 1 Bi at 2.14 Å, 1 Na at 2.50 Å, 2 Ba at 2.81–3.43 Å
O ×1 at 0.1980 0.0399 0.7488; neighbours 1 W at 1.85 Å, 1 Bi at 2.51 Å, 2 Ba at 2.70 Å
O ×1 at 0.8095 0.9886 0.7177; neighbours 1 W at 2.01 Å, 1 Bi at 2.16 Å, 2 Ba at 2.64–2.75 Å
O ×1 at 0.0130 0.7861 0.2162; neighbours 1 W at 2.02 Å, 1 Bi at 2.12 Å, 2 Ba at 2.59–2.99 Å, 1 Na at 2.90 Å
O ×1 at 0.9848 0.7195 0.7994; neighbours 1 Bi at 2.12 Å, 1 W at 2.14 Å, 2 Na at 2.32–2.72 Å, 1 Ba at 2.79 Å
O ×1 at 0.9850 0.1942 0.2114; neighbours 1 W at 2.00 Å, 1 Bi at 2.16 Å, 2 Ba at 2.56–2.78 Å
O ×1 at 0.0358 0.3055 0.8353; neighbours 1 W at 1.81 Å, 2 Na at 2.32–2.84 Å, 1 Bi at 2.70 Å, 1 Ba at 2.95 Å
O ×1 at 0.2006 0.6619 0.4510; neighbours 1 W at 1.80 Å, 1 Na at 2.45 Å, 2 Ba at 2.84–3.32 Å, 1 Bi at 2.85 Å
O ×1 at 0.2011 0.2950 0.5565; neighbours 1 W at 1.83 Å, 1 Na at 2.47 Å, 1 Bi at 2.85 Å, 2 Ba at 2.87–2.89 Å
O ×1 at 0.8401 0.7359 0.5153; neighbours 1 Bi at 2.08 Å, 1 W at 2.09 Å, 1 Na at 2.34 Å, 2 Ba at 2.77–3.60 Å
O ×1 at 0.8037 0.2995 0.4559; neighbours 1 W at 1.81 Å, 1 Na at 2.45 Å, 1 Bi at 2.86 Å, 2 Ba at 2.97–3.12 Å
O ×1 at 0.2008 0.5164 0.1566; neighbours 1 W at 2.05 Å, 1 Bi at 2.09 Å, 1 Na at 2.27 Å, 1 Ba at 2.85 Å
O ×1 at 0.7897 0.4534 0.1696; neighbours 1 W at 1.81 Å, 1 Na at 2.28 Å, 1 Ba at 2.70 Å, 1 Bi at 2.75 Å
O ×1 at 0.3055 0.4872 0.7867; neighbours 1 W at 2.03 Å, 1 Bi at 2.21 Å, 2 Ba at 2.59–2.71 Å
O ×1 at 0.7121 0.5407 0.7483; neighbours 1 W at 1.85 Å, 1 Bi at 2.64 Å, 2 Ba at 2.73–2.83 Å, 1 Na at 2.78 Å
O ×1 at 0.4593 0.6701 0.2648; neighbours 1 W at 1.84 Å, 2 Ba at 2.59–2.67 Å, 1 Bi at 2.69 Å
O ×1 at 0.5486 0.7980 0.6426; neighbours 1 W at 1.80 Å, 1 Na at 2.38 Å, 1 Ba at 2.84 Å, 1 Bi at 2.86 Å
O ×1 at 0.5366 0.2819 0.2772; neighbours 1 W at 1.85 Å, 1 Bi at 2.59 Å, 2 Ba at 2.74–2.90 Å, 1 Na at 2.77 Å
O ×1 at 0.4780 0.2182 0.7149; neighbours 1 W at 2.09 Å, 1 Bi at 2.14 Å, 1 Na at 2.55 Å, 2 Ba at 2.79–3.51 Å
Volume 148.0 Å³ per formula unit, formation energy -2142 kJ/mol

Ba2LaRuO6
Space group C2/m (No. 12), 20 atoms in the conventional cell
Cell: a = 10.398 Å, b = 5.995 Å, c = 6.069 Å, β = 125.25 °
Ba ×4 at 0.2479 0.0000 0.7445; neighbours 12 O at 2.74–3.35 Å
La ×2 at 0.5000 0.5000 0.0000; neighbours 6 O at 2.34 Å
Ru ×2 at 0.0000 0.5000 0.5000; neighbours 6 O at 1.95 Å
O ×4 at 0.2264 0.5000 0.7802; neighbours 1 Ru at 1.95 Å, 1 La at 2.34 Å, 4 Ba at 2.74–3.35 Å
O ×8 at 0.5288 0.7706 0.3037; neighbours 1 Ru at 1.95 Å, 1 La at 2.34 Å, 4 Ba at 2.82–3.24 Å
Volume 154.5 Å³ per formula unit, formation energy -2527 kJ/mol